# Relaxed crystal structures (computed, ±0.03 eV per atom)

Na7CaSc3Si3S3O24
Space group P1 (No. 1), 123 atoms in the conventional cell
Cell: a = 9.069 Å, b = 9.086 Å, c = 22.008 Å, α = 89.31 °, β = 89.23 °, γ = 60.16 °
Na: neighbours 5 to 8 O at 2.26–3.04 Å
Ca: neighbours 6 to 7 O at 2.15–2.74 Å
Sc: neighbours 6 O at 1.92–2.42 Å
Si: neighbours 4 O at 1.60–1.66 Å
S: neighbours 4 O at 1.45–1.49 Å
O: neighbours 0 to 1 S at 1.45–1.49 Å, 0 to 1 Ca at 2.15–2.74 Å, 0 to 4 Na at 2.26–3.04 Å, 0 to 1 Si at 1.60–1.66 Å, 0 to 1 Sc at 1.92–2.42 Å
Volume 524.3 Å³ per formula unit, formation energy -109.91 eV per formula unit

---

Na6Ca4Sc4SiS11O48
Space group P1 (No. 1), 222 atoms in the conventional cell
Cell: a = 8.880 Å, b = 15.339 Å, c = 22.434 Å, α = 89.95 °, β = 89.85 °, γ = 89.87 °
Na: neighbours 5 to 8 O at 2.25–3.02 Å
Ca: neighbours 6 to 8 O at 2.17–3.14 Å
Sc: neighbours 6 O at 1.88–2.28 Å
Si: neighbours 4 O at 1.59–1.65 Å
S: neighbours 4 O at 1.44–1.51 Å
O: neighbours 0 to 1 S at 1.44–1.51 Å, 0 to 1 Sc at 1.88–2.28 Å, 0 to 2 Ca at 2.17–3.14 Å, 0 to 3 Na at 2.25–3.02 Å, 0 to 1 Si at 1.59–1.65 Å
Volume 1018.6 Å³ per formula unit, formation energy -178.12 eV per formula unit

---

Na10Ca4Sc4Si3S9O48
Space group P1 (No. 1), 234 atoms in the conventional cell
Cell: a = 9.035 Å, b = 15.564 Å, c = 22.091 Å, α = 88.92 °, β = 89.03 °, γ = 88.99 °
Na: neighbours 5 to 8 O at 2.16–3.04 Å
Ca: neighbours 6 to 8 O at 2.13–3.04 Å
Sc: neighbours 6 to 7 O at 1.91–2.45 Å
Si: neighbours 4 O at 1.58–1.69 Å
S: neighbours 4 O at 1.44–1.51 Å
O: neighbours 0 to 1 S at 1.44–1.51 Å, 0 to 3 Na at 2.16–3.04 Å, 0 to 1 Ca at 2.13–3.04 Å, 0 to 1 Si at 1.58–1.69 Å, 0 to 1 Sc at 1.91–2.45 Å
Volume 1035.0 Å³ per formula unit, formation energy -194.31 eV per formula unit

---

Na14Ca8Si3S9O48
Space group P1 (No. 1), 246 atoms in the conventional cell
Cell: a = 9.250 Å, b = 15.776 Å, c = 21.666 Å, α = 90.59 °, β = 90.11 °, γ = 90.58 °
Na: neighbours 5 to 10 O at 2.14–3.05 Å
Ca: neighbours 6 to 8 O at 2.15–3.09 Å
Si: neighbours 4 O at 1.60–1.66 Å
S: neighbours 4 O at 1.45–1.49 Å
O: neighbours 0 to 1 S at 1.45–1.49 Å, 0 to 2 Ca at 2.15–3.09 Å, 0 to 4 Na at 2.14–3.05 Å, 0 to 1 Si at 1.60–1.66 Å
Volume 1053.8 Å³ per formula unit, formation energy -200.34 eV per formula unit